Relaxed crystal structures (computed, ±5 kJ/mol per atom)

TiCoSb
Space group F-43m (No. 216), 12 atoms in the conventional cell
Cell: a = 5.860 Å
Ti ×4 at 0.0000 0.0000 0.5000
Co ×4 at 0.2500 0.2500 0.2500
Sb ×4 at 0.0000 0.0000 0.0000
Volume 50.3 Å³ per formula unit, formation energy -208 kJ/mol
Same arrangement of atoms: CaBeHf, LiBSi, LiMgBi, MgScGa

---

GdSn3
Space group Amm2 (No. 38), 16 atoms in the conventional cell
Cell: a = 4.399 Å, b = 4.388 Å, c = 21.765 Å
Gd ×2 at 0.0000 0.0000 0.2460
Gd ×2 at 0.5000 0.5000 0.4751
Sn ×2 at 0.5000 0.5000 0.2240
Sn ×2 at 0.5000 0.0000 0.3583
Sn ×2 at 0.0000 0.5000 0.3590
Sn ×2 at 0.0000 0.0000 0.4817
Sn ×2 at 0.5000 0.5000 0.0899
Sn ×2 at 0.0000 0.0000 0.0958
Volume 105.0 Å³ per formula unit, formation energy -178 kJ/mol

---

HfSn2
Space group P6_222 (No. 180), 9 atoms in the conventional cell
Cell: a = 5.466 Å, c = 7.570 Å
Hf ×3 at 0.5000 0.5000 0.3333
Sn ×6 at 0.1674 0.8326 0.3333
Volume 65.3 Å³ per formula unit, formation energy -117 kJ/mol
Same arrangement of atoms: VGe2

---

K2MgFe4P6O16F12
Space group P1 (No. 1), 41 atoms in the conventional cell
Cell: a = 7.636 Å, b = 7.859 Å, c = 10.023 Å, α = 110.18 °, β = 101.62 °, γ = 92.61 °
K ×1 at 0.8858 0.2784 0.2357
K ×1 at 0.1044 0.7405 0.7902
Mg ×1 at 0.6583 0.7107 0.8722
Fe ×1 at 0.6774 0.2963 0.6390
Fe ×1 at 0.3159 0.6660 0.3385
Fe ×1 at 0.4866 0.4766 0.0133
Fe ×1 at 0.0076 0.0085 0.4921
P ×1 at 0.2732 0.3492 0.4782
P ×1 at 0.7256 0.7059 0.5519
P ×1 at 0.9074 0.6885 0.1680
P ×1 at 0.0806 0.3128 0.8198
P ×1 at 0.4430 0.9129 0.1485
P ×1 at 0.5598 0.0669 0.8389
O ×1 at 0.4659 0.3169 0.5019
O ×1 at 0.5400 0.7304 0.4860
O ×1 at 0.1369 0.1825 0.4282
O ×1 at 0.8805 0.8317 0.5538
O ×1 at 0.9177 0.3978 0.7726
O ×1 at 0.0872 0.6220 0.1864
O ×1 at 0.7534 0.5396 0.1207
O ×1 at 0.2362 0.4595 0.9036
O ×1 at 0.1215 0.1496 0.7009
O ×1 at 0.8888 0.8684 0.2778
O ×1 at 0.6190 0.0955 0.7184
O ×1 at 0.4077 0.8634 0.2688
O ×1 at 0.4815 0.1935 0.9496
O ×1 at 0.5144 0.7821 0.0296
O ×1 at 0.7427 0.6914 0.7006
O ×1 at 0.2188 0.4622 0.3849
F ×1 at 0.8081 0.1482 0.4883
F ×1 at 0.2023 0.8499 0.4738
F ×1 at 0.5745 0.4674 0.8230
F ×1 at 0.4217 0.4963 0.2006
F ×1 at 0.0320 0.2287 0.9313
F ×1 at 0.8910 0.7422 0.0201
F ×1 at 0.5629 0.0959 0.2065
F ×1 at 0.4416 0.8759 0.7800
F ×1 at 0.7627 0.5120 0.4545
F ×1 at 0.2480 0.4749 0.6322
F ×1 at 0.7228 0.0013 0.9291
F ×1 at 0.2694 0.9667 0.0717
Volume 548.7 Å³ per formula unit, formation energy -10189 kJ/mol

---

NdMoBO6
Space group P2_1/c (No. 14), 36 atoms in the conventional cell
Cell: a = 10.159 Å, b = 4.106 Å, c = 11.833 Å, β = 116.78 °
Nd ×4 at 0.1955 0.7034 0.5303
B ×4 at 0.9977 0.8345 0.6911
Mo ×4 at 0.6454 0.7968 0.6830
O ×4 at 0.9671 0.1623 0.6978
O ×4 at 0.9984 0.7255 0.5857
O ×4 at 0.6620 0.2210 0.7006
O ×4 at 0.2575 0.2089 0.6475
O ×4 at 0.4559 0.7224 0.6053
O ×4 at 0.7380 0.7120 0.5894
Volume 110.2 Å³ per formula unit, formation energy -2422 kJ/mol

---

MgV4O4F8
Space group P1 (No. 1), 17 atoms in the conventional cell
Cell: a = 5.055 Å, b = 5.068 Å, c = 9.323 Å, α = 76.27 °, β = 75.80 °, γ = 61.99 °
Mg ×1 at 0.1191 0.0876 0.6921
V ×1 at 0.9970 0.9735 0.0032
V ×1 at 0.2277 0.2495 0.2378
V ×1 at 0.5410 0.5263 0.4806
V ×1 at 0.7533 0.7463 0.7464
O ×1 at 0.0341 0.2155 0.1329
O ×1 at 0.4990 0.7516 0.6230
O ×1 at 0.9686 0.8021 0.8614
O ×1 at 0.8594 0.4910 0.3725
F ×1 at 0.2515 0.8894 0.3817
F ×1 at 0.3572 0.0063 0.8600
F ×1 at 0.2505 0.6105 0.1221
F ×1 at 0.1376 0.4752 0.6224
F ×1 at 0.4510 0.2894 0.3767
F ×1 at 0.7921 0.3587 0.8620
F ×1 at 0.6226 0.0029 0.1375
F ×1 at 0.7633 0.1368 0.6164
Volume 202.4 Å³ per formula unit, formation energy -4813 kJ/mol

---

TiNbCr4
Space group F-43m (No. 216), 24 atoms in the conventional cell
Cell: a = 6.935 Å
Ti ×4 at 0.5000 0.5000 0.5000
Nb ×4 at 0.2500 0.7500 0.7500
Cr ×16 at 0.1251 0.6251 0.3749
Volume 83.4 Å³ per formula unit, formation energy -48 kJ/mol
Same arrangement of atoms: LaLuAl4, ErCu4In, MnCu4Sn, UPdCu4

---

Rb3NbO8
Space group I-42m (No. 121), 24 atoms in the conventional cell
Cell: a = 7.033 Å, c = 7.900 Å
Rb ×2 at 0.0000 0.0000 0.0000
Rb ×4 at 0.5000 0.0000 0.2500
Nb ×2 at 0.0000 0.0000 0.5000
O ×8 at 0.6355 0.6355 0.1862
O ×8 at 0.7943 0.7943 0.5183
Volume 195.4 Å³ per formula unit, formation energy -1831 kJ/mol
Same arrangement of atoms: K3CrO8, K3NbO8, K3VO8